Crystal structure (computed, ±0.03 eV/atom)

Li4Co2MnO7
Space group C2 (No. 5), 56 atoms in the conventional cell
Cell: a = 4.851 Å, b = 19.800 Å, c = 4.939 Å, β = 108.50 °
Li ×2 at 0.5000 0.4245 0.0000
Li ×2 at 0.0000 0.3451 0.0000
Li ×2 at 0.5000 0.2793 0.0000
Li ×2 at 0.0000 0.2188 0.0000
Li ×2 at 0.5000 0.1494 0.0000
Li ×2 at 0.0000 0.0792 0.0000
Li ×2 at 0.5000 0.0020 0.0000
Li ×2 at 0.0000 0.2815 0.5000
Mn ×2 at 0.0000 0.0017 0.5000
Mn ×2 at 0.0000 0.4247 0.5000
Co ×2 at 0.5000 0.3557 0.5000
Co ×2 at 0.5000 0.2153 0.5000
Co ×2 at 0.0000 0.1446 0.5000
Co ×2 at 0.5000 0.0726 0.5000
O ×4 at 0.2558 0.0006 0.2785
O ×4 at 0.2571 0.4310 0.2780
O ×4 at 0.7574 0.3630 0.2742
O ×4 at 0.2825 0.2866 0.2730
O ×4 at 0.7554 0.2096 0.2730
O ×4 at 0.2636 0.1418 0.2844
O ×4 at 0.7601 0.0696 0.2779
Volume 112.5 Å³ per formula unit, formation energy -1.905 eV/atom